Crystal structures (computed, machine-learned potential, ±0.05 eV per atom)

### Li4Mn3VO8
Space group C2/m (No. 12), 32 atoms in the conventional cell
Cell: a = 10.498 Å, b = 5.656 Å, c = 5.748 Å, β = 122.57 °
Li ×2; neighbours 6 O at 2.06–2.33 Å
Li ×4; neighbours 6 O at 2.10–2.18 Å
Li ×2; neighbours 6 O at 2.11–2.18 Å
Mn ×4; neighbours 6 O at 1.92–2.25 Å
Mn ×2; neighbours 6 O at 1.93–2.26 Å, 2 V at 2.83 Å
V ×2; neighbours 6 O at 1.97–2.10 Å, 2 Mn at 2.83 Å
O ×4; neighbours 2 Mn at 1.94 Å, 1 V at 2.10 Å, 3 Li at 2.10–2.33 Å
O ×8; neighbours 2 Mn at 1.93–2.25 Å, 1 V at 1.97 Å, 3 Li at 2.06–2.18 Å
O ×4; neighbours 3 Mn at 1.92–2.26 Å, 3 Li at 2.11–2.18 Å
Volume 143.8 Å³ per formula unit, formation energy -36.33 eV per formula unit

### Pr4ZrCo25
Space group Cmmm (No. 65), 60 atoms in the conventional cell
Cell: a = 4.934 Å, b = 43.019 Å, c = 3.960 Å
Pr ×4; neighbours 18 Co at 2.88–3.20 Å, 6 Pr at 3.96–5.02 Å
Pr ×4; neighbours 18 Co at 2.87–3.20 Å, 8 Pr at 3.96–5.02 Å
Zr ×2; neighbours 18 Co at 2.68–3.16 Å, 2 Zr at 3.96 Å
Co ×4; neighbours 9 Co at 2.41–3.02 Å, 1 Zr at 2.68 Å, 2 Pr at 2.89 Å
Co ×4; neighbours 9 Co at 2.44–2.95 Å, 3 Pr at 2.88–2.90 Å
Co ×4; neighbours 9 Co at 2.44–2.95 Å, 3 Pr at 2.87–2.89 Å
Co ×4; neighbours 9 Co at 2.43–3.02 Å, 3 Pr at 2.87–2.89 Å
Co ×4; neighbours 9 Co at 2.38–2.82 Å, 2 Zr at 2.80 Å, 1 Pr at 2.88 Å
Co ×4; neighbours 8 Co at 2.48–2.50 Å, 4 Pr at 3.16 Å
Co ×4; neighbours 8 Co at 2.47–2.51 Å, 4 Pr at 3.16 Å
Co ×2; neighbours 8 Co at 2.38 Å, 4 Zr at 3.16 Å
Co ×8; neighbours 8 Co at 2.38–2.53 Å, 2 Zr at 3.07 Å, 2 Pr at 3.20 Å
Co ×8; neighbours 8 Co at 2.43–2.51 Å, 4 Pr at 3.20 Å
Co ×4; neighbours 8 Co at 2.44–2.51 Å, 4 Pr at 3.19 Å
Volume 420.2 Å³ per formula unit, formation energy -2.03 eV per formula unit

### FeTi3O7
Space group Imm2 (No. 44), 22 atoms in the conventional cell
Cell: a = 2.844 Å, b = 10.817 Å, c = 6.200 Å
Ti ×2; neighbours 8 O at 1.89–2.18 Å, 2 Ti at 2.84 Å
Ti ×4; neighbours 9 O at 1.99–2.73 Å, 2 Ti at 2.84 Å
Fe ×2; neighbours 7 O at 2.02–2.21 Å
O ×2; neighbours 4 Ti at 1.89–2.73 Å, 1 Fe at 2.02 Å
O ×4; neighbours 4 Ti at 1.99–2.06 Å
O ×4; neighbours 3 Ti at 2.07–2.25 Å, 2 Fe at 2.21 Å
O ×4; neighbours 1 Fe at 2.10 Å, 4 Ti at 2.12–2.18 Å
Volume 95.3 Å³ per formula unit, formation energy -30.30 eV per formula unit

* * *

Average voltages against Li, lowest structures at 0 K (±0.15 V)

composition without Li  step                            Li per unit of it  voltage against Li metal (V)
MnVH2P2O10              LiMnVH2P2O10 to Li2MnVH2P2O10   1 to 2             4.07
MnVH2P2O10              Li2MnVH2P2O10 to Li3MnVH2P2O10  2 to 3             2.76
MnVO4                   MnVO4 to LiMnVO4                0 to 1             3.48
MnVP2O8                 MnVP2O8 to Li2MnVP2O8           0 to 2             3.19

* * *

Polymorphs of Mg6MnVO8 (±2 kcal/mol)

1) P4/mmm, 152.8 Å³ per formula unit, energy above the lowest 2.9 kcal/mol
   Mg: 6 O at 2.12–2.13 Å
   Mn: 6 O at 2.12–2.15 Å
   V: 6 O at 2.10–2.12 Å
   O: 0 to 2 V at 2.10–2.12 Å, 4 to 6 Mg at 2.12–2.13 Å, 0 to 2 Mn at 2.12–2.15 Å

2) P4/mmm, 152.4 Å³ per formula unit, energy above the lowest 0.0 kcal/mol
   Mg: 6 O at 2.05–2.15 Å
   Mn: 6 O at 2.12–2.18 Å
   V: 6 O at 2.12–2.15 Å
   O: 2 to 6 Mg at 2.05–2.15 Å, 0 to 2 Mn at 2.12–2.18 Å, 0 to 2 V at 2.12–2.15 Å

* * *

Polymorphs of MgMn3VO8 (±7 meV/atom)

a) R-3m, 138.2 Å³ per formula unit, relative energy 9 meV/atom; a = 5.719 Å, c = 14.638 Å
   Mg (0.000, 0.000, 0.500): 6 O at 2.11 Å
   Mn (0.667, 0.833, 0.333): 6 O at 1.91 Å
   V (0.667, 0.333, 0.333): 6 O at 2.02 Å
   O (0.333, 0.667, 0.400): 3 Mn at 1.91 Å
   O (0.317, 0.159, 0.404): 2 Mn at 1.92 Å, 1 V at 2.02 Å, 1 Mg at 2.11 Å
b) C2/m, 145.0 Å³ per formula unit, relative energy 9 meV/atom; a = 10.163 Å, b = 5.831 Å, c = 5.990 Å, β = 125.2 °
   Mg (0.000, 0.000, 0.500): 6 O at 2.07–2.09 Å
   Mn (0.000, 0.500, 0.000): 6 O at 2.11 Å
   Mn (0.250, 0.750, 0.000): 6 O at 1.91–1.93 Å
   V (0.500, 0.500, 0.000): 6 O at 1.92–1.98 Å
   O (0.247, 0.000, 0.791): 3 Mn at 1.91–2.11 Å, 1 Mg at 2.07 Å
   O (0.263, 0.500, 0.801): 2 Mn at 1.93 Å, 1 V at 1.98 Å
   O (0.021, 0.226, 0.790): 2 Mn at 1.91–2.12 Å, 1 V at 1.92 Å, 1 Mg at 2.09 Å
c) C2, 143.2 Å³ per formula unit, relative energy 0 meV/atom; a = 9.841 Å, b = 5.685 Å, c = 6.851 Å, β = 131.6 °
   Mg (0.500, 0.241, 0.000): 6 O at 2.08–2.13 Å
   Mn (0.229, 0.244, 0.998): 6 O at 1.86–1.95 Å
   Mn (0.500, 0.994, 0.500): 6 O at 1.92–2.21 Å, 1 V at 2.80 Å
   V (0.500, 0.501, 0.500): 6 O at 1.93–2.09 Å, 1 Mn at 2.80 Å
   O (0.290, 0.475, 0.860): 3 Mn at 1.89–2.21 Å, 1 Mg at 2.08 Å
   O (0.510, 0.748, 0.317): 2 Mn at 1.86–1.92 Å, 1 V at 1.93 Å
   O (0.275, 0.012, 0.839): 2 Mn at 1.91–1.94 Å, 1 V at 2.09 Å, 1 Mg at 2.13 Å
   O (0.491, 0.240, 0.299): 2 Mn at 1.92–1.95 Å, 1 V at 1.98 Å, 1 Mg at 2.11 Å

* * *

Crystal structure (±0.03 eV/atom)

### Li6MnV3P6O24
Space group P1 (No. 1), 80 atoms in the conventional cell
Cell: a = 8.358 Å, b = 8.483 Å, c = 12.282 Å, α = 92.28 °, β = 90.82 °, γ = 91.01 °
Li: neighbours 4 to 6 O at 1.92–2.37 Å
Mn: neighbours 6 O at 1.85–2.17 Å
V: neighbours 6 O at 1.91–2.08 Å
P: neighbours 4 O at 1.51–1.56 Å
O: neighbours 1 P at 1.51–1.56 Å, 0 to 1 V at 1.91–2.08 Å, 0 to 2 Li at 1.92–2.37 Å, 0 to 1 Mn at 1.85–2.17 Å
Volume 434.9 Å³ per formula unit, formation energy -2.579 eV/atom

* * *

Polymorphs of Mn3V2O8 (±2 kcal/mol)

A) Cmce, 153.6 Å³ per formula unit, relative energy 0.0 kcal/mol
   Mn: 6 O at 2.08–2.23 Å
   V: 4 O at 1.70–1.79 Å
   O: 1 V at 1.70–1.79 Å, 2 to 3 Mn at 2.08–2.23 Å

B) I-4, 158.9 Å³ per formula unit, relative energy 4.8 kcal/mol
   Mn: 4 to 6 O at 2.07–2.28 Å
   V: 4 O at 1.70–1.78 Å
   O: 1 V at 1.70–1.78 Å, 2 to 3 Mn at 2.07–2.28 Å